Solid-state reactions, energies at 0 K (calculated, machine-learned potential)

Cs2S + ZnI2 ⟶ 2 CsI + ZnS   -320 ± 13 kJ/mol
3 Rb2O + 2 GdCl3 ⟶ 6 RbCl + Gd2O3   -1452 ± 30 kJ/mol


4 GdBr3 + 3 ZrSe2 -> 2 Gd2Se3 + 3 ZrBr4
Formation energies (kJ/mol): GdBr3 -810.7; ZrSe2 -440.3; Gd2Se3 -1044.3; ZrBr4 -696.9.
ΔE = 2×(-1044.3) + 3×(-696.9) − 4×(-810.7) − 3×(-440.3) ≈ 384 ± 70 kJ/mol

3 NaCl + NdBr3 -> 3 NaBr + NdCl3
Formation energies (kJ/mol): NaCl -412.8; NdBr3 -841.7; NaBr -355.1; NdCl3 -1037.6.
ΔE = 3×(-355.1) + 1×(-1037.6) − 3×(-412.8) − 1×(-841.7) ≈ -23 ± 7 kJ/mol

3 CaO + Al2Se3 -> 3 CaSe + Al2O3
Formation energies (kJ/mol): CaO -635.3; Al2Se3 -508.5; CaSe -446.6; Al2O3 -1684.9.
ΔE = 3×(-446.6) + 1×(-1684.9) − 3×(-635.3) − 1×(-508.5) ≈ -610 ± 30 kJ/mol

2 K3N + Ga2S3 -> 3 K2S + 2 GaN
Formation energies (kJ/mol): K3N 186.0; Ga2S3 -418.4; K2S -362.9; GaN -131.9.
ΔE = 3×(-362.9) + 2×(-131.9) − 2×(186.0) − 1×(-418.4) ≈ -1306 ± 40 kJ/mol

4 LaF3 + 3 ZrSe2 -> 2 La2Se3 + 3 ZrF4
Formation energies (kJ/mol): LaF3 -1725; ZrSe2 -440; La2Se3 -1111; ZrF4 -1919.
ΔE = 2×(-1111) + 3×(-1919) − 4×(-1725) − 3×(-440) = 241 ± 70 kJ/mol

3 Li2S + La2Se3 -> 3 Li2Se + La2S3
Formation energies (kJ/mol): Li2S -447.1; La2Se3 -1111.0; Li2Se -420.7; La2S3 -1201.4.
ΔE = 3×(-420.7) + 1×(-1201.4) − 3×(-447.1) − 1×(-1111.0) ≈ -11 ± 40 kJ/mol

2 K3N + La2S3 -> 3 K2S + 2 LaN
Formation energies (kJ/mol): K3N 186; La2S3 -1201; K2S -363; LaN -272.
ΔE = 3×(-363) + 2×(-272) − 2×(186) − 1×(-1201) = -804 ± 40 kJ/mol

3 SrCl2 + 2 ScI3 -> 3 SrI2 + 2 ScCl3
Formation energies (kJ/mol): SrCl2 -837.44; ScI3 -501.30; SrI2 -567.79; ScCl3 -950.99.
ΔE = 3×(-567.79) + 2×(-950.99) − 3×(-837.44) − 2×(-501.30) ≈ -90 ± 12 kJ/mol

3 CsF + GaI3 -> 3 CsI + GaF3
Formation energies (kJ/mol): CsF -555; GaI3 -225; CsI -348; GaF3 -1135.
ΔE = 3×(-348) + 1×(-1135) − 3×(-555) − 1×(-225) = -289 ± 7 kJ/mol

GaF3 + LaI3 -> GaI3 + LaF3
Formation energies (kJ/mol): GaF3 -1135.1; LaI3 -673.3; GaI3 -224.8; LaF3 -1724.6.
ΔE = 1×(-224.8) + 1×(-1724.6) − 1×(-1135.1) − 1×(-673.3) ≈ -141 ± 6 kJ/mol


Ca3N2 + Nd2Te3 = 3 CaTe + 2 NdN
Formation energies (eV): Ca3N2 -4.22; Nd2Te3 -8.62; CaTe -3.79; NdN -3.16.
ΔE = 3×(-3.79) + 2×(-3.16) − 1×(-4.22) − 1×(-8.62) = -4.85 ± 0.3 eV

2 K3N + 3 BeSe = 3 K2Se + Be3N2
Formation energies (eV): K3N 1.928; BeSe -2.106; K2Se -3.842; Be3N2 -6.229.
ΔE = 3×(-3.842) + 1×(-6.229) − 2×(1.928) − 3×(-2.106) ≈ -15.29 ± 0.5 eV

2 K3N + 3 CaTe = 3 K2Te + Ca3N2
Formation energies (eV): K3N 1.928; CaTe -3.788; K2Te -3.557; Ca3N2 -4.216.
ΔE = 3×(-3.557) + 1×(-4.216) − 2×(1.928) − 3×(-3.788) ≈ -7.38 ± 0.5 eV

3 CaBr2 + 2 YI3 = 3 CaI2 + 2 YBr3
Formation energies (eV): CaBr2 -6.963; YI3 -6.544; CaI2 -5.569; YBr3 -8.644.
ΔE = 3×(-5.569) + 2×(-8.644) − 3×(-6.963) − 2×(-6.544) ≈ -0.02 ± 0.12 eV


3 SrI2 + Nd2O3 → 3 SrO + 2 NdI3   130 ± 5 kcal/mol
Zr3N4 + 3 HfS2 → 3 ZrS2 + Hf3N4   -5 ± 13 kcal/mol
3 SrBr2 + Nd2S3 → 3 SrS + 2 NdBr3   42 ± 7 kcal/mol